## Crystal structures (computed, ±0.05 eV per atom)

MgNiH
Space group P4/mmm (No. 123), 3 atoms in the conventional cell
Cell: a = 3.075 Å, c = 3.229 Å
Mg ×1 at 0.5000 0.5000 0.0000; neighbours 4 H at 2.17 Å
Ni ×1 at 0.0000 0.0000 0.5000; neighbours 2 H at 1.61 Å
H ×1 at 0.0000 0.0000 0.0000; neighbours 2 Ni at 1.61 Å, 4 Mg at 2.17 Å
Volume 30.5 Å³ per formula unit, formation energy -0.55 eV per formula unit

Mg2NiH4
Space group Pccn (No. 56), 56 atoms in the conventional cell
Cell: a = 6.296 Å, b = 13.046 Å, c = 6.408 Å
Mg ×8 at 0.2628 0.5148 0.4286; neighbours 7 H at 2.03–2.32 Å
Mg ×4 at 0.2500 0.7500 0.4372; neighbours 6 H at 2.19–2.30 Å
Mg ×4 at 0.7500 0.7500 0.4773; neighbours 6 H at 2.00–2.18 Å
Ni ×8 at 0.5181 0.3692 0.3063; neighbours 4 H at 1.54–1.57 Å
H ×8 at 0.5381 0.7570 0.2461; neighbours 1 Ni at 1.54 Å, 3 Mg at 2.00–2.19 Å
H ×8 at 0.7361 0.1274 0.3213; neighbours 1 Ni at 1.55 Å, 4 Mg at 2.17–2.30 Å
H ×8 at 0.5541 0.9588 0.3413; neighbours 1 Ni at 1.57 Å, 3 Mg at 2.10–2.20 Å
H ×8 at 0.5715 0.6092 0.4722; neighbours 1 Ni at 1.55 Å, 3 Mg at 2.03–2.32 Å
Volume 65.8 Å³ per formula unit, formation energy -1.86 eV per formula unit

MgNiHO2
Space group P3m1 (No. 156), 5 atoms in the conventional cell
Cell: a = 3.095 Å, c = 5.328 Å
Mg ×1 at 0.6667 0.3333 0.3803; neighbours 4 O at 2.02–2.06 Å, 3 H at 2.13 Å
Ni ×1 at 0.0000 0.0000 0.9348; neighbours 6 O at 2.02–2.24 Å
H ×1 at 0.3333 0.6667 0.5970; neighbours 3 Mg at 2.13 Å
O ×1 at 0.6667 0.3333 0.7591; neighbours 3 Ni at 2.02 Å, 1 Mg at 2.02 Å
O ×1 at 0.3333 0.6667 0.1877; neighbours 3 Mg at 2.06 Å, 3 Ni at 2.24 Å
Volume 44.2 Å³ per formula unit, formation energy -4.88 eV per formula unit

Mg4H2O5
Space group P-3m1 (No. 164), 11 atoms in the conventional cell
Cell: a = 3.007 Å, c = 11.955 Å
Mg ×2 at 0.3333 0.6667 0.1005; neighbours 6 O at 2.11 Å
Mg ×2 at 0.0000 0.0000 0.3023; neighbours 6 O at 2.03–2.12 Å
H ×2 at 0.6667 0.3333 0.5295; neighbours 1 O at 0.96 Å
O ×2 at 0.3333 0.6667 0.7988; neighbours 6 Mg at 2.11 Å
O ×2 at 0.3333 0.6667 0.3906; neighbours 1 H at 0.96 Å, 3 Mg at 2.03 Å
O ×1 at 0.0000 0.0000 0.0000; neighbours 6 Mg at 2.11 Å
Volume 93.6 Å³ per formula unit, formation energy -28.48 eV per formula unit

Mg3H4O5
Space group P-3m1 (No. 164), 12 atoms in the conventional cell
Cell: a = 3.075 Å, c = 12.033 Å
Mg ×2 at 0.3333 0.6667 0.1001; neighbours 6 O at 2.06–2.15 Å
Mg ×1 at 0.0000 0.0000 0.5000; neighbours 6 O at 2.06 Å
H ×2 at 0.6667 0.3333 0.2660; neighbours 1 O at 0.96 Å
H ×2 at 0.3333 0.6667 0.3340; neighbours 1 O at 0.96 Å
O ×2 at 0.6667 0.3333 0.5866; neighbours 1 H at 0.96 Å, 3 Mg at 2.06 Å
O ×2 at 0.3333 0.6667 0.8135; neighbours 1 H at 0.96 Å, 3 Mg at 2.06 Å
O ×1 at 0.0000 0.0000 0.0000; neighbours 6 Mg at 2.15 Å
Volume 98.5 Å³ per formula unit, formation energy -25.81 eV per formula unit

MgH2O2
Space group P-3m1 (No. 164), 5 atoms in the conventional cell
Cell: a = 3.132 Å, c = 4.665 Å
Mg ×1 at 0.0000 0.0000 0.0000; neighbours 6 O at 2.08 Å
H ×2 at 0.3333 0.6667 0.5735; neighbours 1 O at 0.96 Å
O ×2 at 0.3333 0.6667 0.7788; neighbours 1 H at 0.96 Å, 3 Mg at 2.08 Å
Volume 39.6 Å³ per formula unit, formation energy -9.88 eV per formula unit

Mg3H2O6
Space group C2 (No. 5), 22 atoms in the conventional cell
Cell: a = 10.709 Å, b = 3.021 Å, c = 7.432 Å, β = 98.56 °
Mg ×4 at 0.3429 0.0148 0.1327; neighbours 6 O at 2.02–2.11 Å
Mg ×2 at 0.0000 0.3185 0.5000; neighbours 6 O at 2.02–2.09 Å
H ×4 at 0.4050 0.4898 0.8654; neighbours 1 O at 0.97 Å
O ×4 at 0.1541 0.0182 0.0476; neighbours 1 H at 0.97 Å, 3 Mg at 2.02–2.03 Å
O ×4 at 0.3640 0.5058 0.3285; neighbours 1 O at 1.53 Å, 3 Mg at 2.02–2.11 Å
O ×4 at 0.0068 0.8101 0.6920; neighbours 1 O at 1.53 Å, 3 Mg at 2.05–2.11 Å
Volume 118.9 Å³ per formula unit, formation energy -20.53 eV per formula unit

MgH2O2
Space group P3m1 (No. 156), 5 atoms in the conventional cell
Cell: a = 3.349 Å, c = 4.517 Å
Mg ×1 at 0.0000 0.0000 0.9718; neighbours 6 O at 2.07–2.20 Å
H ×1 at 0.3333 0.6667 0.0202; neighbours 1 O at 0.97 Å
H ×1 at 0.6667 0.3333 0.4175; neighbours 1 O at 0.96 Å
O ×1 at 0.3333 0.6667 0.8052; neighbours 1 H at 0.97 Å, 3 Mg at 2.07 Å
O ×1 at 0.6667 0.3333 0.2047; neighbours 1 H at 0.96 Å, 3 Mg at 2.20 Å
Volume 43.9 Å³ per formula unit, formation energy -8.53 eV per formula unit
Same arrangement of atoms: NiH2O2